Crystal structure (computed, from a machine-learned potential, ±3 kJ/mol per atom)

Na7MgSbO6
Space group P1 (No. 1), 15 atoms in the conventional cell
Cell: a = 5.837 Å, b = 6.076 Å, c = 6.924 Å, α = 89.85 °, β = 76.30 °, γ = 67.89 °
Na ×1; neighbours 4 O at 2.27–2.90 Å
Na ×1; neighbours 3 O at 2.21–2.29 Å
Na ×1; neighbours 4 O at 2.22–2.54 Å
Na ×1; neighbours 5 O at 2.40–2.64 Å
Na ×1; neighbours 4 O at 2.26–2.35 Å
Na ×1; neighbours 5 O at 2.30–2.62 Å
Na ×1; neighbours 5 O at 2.37–2.65 Å
Mg ×1; neighbours 4 O at 1.93–2.13 Å
Sb ×1; neighbours 3 O at 1.94–1.98 Å
O ×1; neighbours 1 Mg at 1.95 Å, 5 Na at 2.26–2.65 Å
O ×1; neighbours 1 Mg at 1.97 Å, 5 Na at 2.29–2.45 Å
O ×1; neighbours 1 Sb at 1.96 Å, 5 Na at 2.22–2.62 Å
O ×1; neighbours 1 Mg at 1.93 Å, 6 Na at 2.21–2.90 Å
O ×1; neighbours 1 Sb at 1.98 Å, 1 Mg at 2.13 Å, 4 Na at 2.42–2.50 Å
O ×1; neighbours 1 Sb at 1.94 Å, 5 Na at 2.27–2.54 Å
Volume 220.0 Å³ per formula unit, formation energy -2468 kJ/mol

---

Crystal structures (±0.7 kcal/mol per atom)

### Cr2Ti3NbP6O24
Space group P1 (No. 1), 36 atoms in the conventional cell
Cell: a = 8.430 Å, b = 8.437 Å, c = 8.662 Å, α = 118.79 °, β = 91.39 °, γ = 118.55 °
Ti ×1 at 0.1402 0.7137 0.8579; neighbours 6 O at 1.96–2.10 Å
Ti ×1 at 0.3562 0.2919 0.6472; neighbours 6 O at 1.87–2.09 Å
Ti ×1 at 0.6451 0.7125 0.3559; neighbours 6 O at 1.95–2.11 Å
Nb ×1 at 0.8585 0.2866 0.1422; neighbours 6 O at 1.98–2.14 Å
Cr ×1 at 0.0011 0.9951 0.9961; neighbours 6 O at 2.09–2.41 Å
Cr ×1 at 0.5024 0.9972 0.4993; neighbours 6 O at 2.11–2.38 Å
P ×1 at 0.4468 0.2096 0.9580; neighbours 4 O at 1.50–1.54 Å
P ×1 at 0.7415 0.4844 0.5392; neighbours 4 O at 1.50–1.56 Å
P ×1 at 0.9556 0.2075 0.7481; neighbours 4 O at 1.50–1.56 Å
P ×1 at 0.2546 0.5174 0.4682; neighbours 4 O at 1.50–1.54 Å
P ×1 at 0.5460 0.7874 0.0353; neighbours 4 O at 1.50–1.56 Å
P ×1 at 0.0512 0.8045 0.2567; neighbours 4 O at 1.50–1.55 Å
O ×1 at 0.4999 0.5654 0.8735; neighbours 1 P at 1.54 Å, 1 Ti at 1.87 Å
O ×1 at 0.1183 0.1917 0.6827; neighbours 1 P at 1.54 Å, 1 Ti at 1.87 Å
O ×1 at 0.2533 0.0325 0.9419; neighbours 1 P at 1.54 Å, 1 Ti at 2.07 Å, 1 Cr at 2.09 Å
O ×1 at 0.3189 0.3968 0.5126; neighbours 1 P at 1.54 Å, 1 Ti at 1.87 Å
O ×1 at 0.6072 0.1775 0.9899; neighbours 1 P at 1.54 Å, 1 Nb at 1.98 Å
O ×1 at 0.4295 0.1800 0.7676; neighbours 1 P at 1.54 Å, 1 Ti at 1.96 Å, 1 Cr at 2.38 Å
O ×1 at 0.9020 0.6569 0.7262; neighbours 1 P at 1.52 Å, 1 Ti at 2.00 Å, 1 Cr at 2.35 Å
O ×1 at 0.5824 0.3055 0.5587; neighbours 1 P at 1.56 Å, 1 Ti at 2.05 Å, 1 Cr at 2.12 Å
O ×1 at 0.9935 0.4278 0.8215; neighbours 1 P at 1.50 Å, 1 Ti at 1.96 Å
O ×1 at 0.2465 0.9756 0.4163; neighbours 1 P at 1.55 Å, 1 Ti at 2.09 Å, 1 Cr at 2.15 Å
O ×1 at 0.9488 0.1684 0.9070; neighbours 1 P at 1.56 Å, 1 Nb at 2.14 Å, 1 Cr at 2.15 Å
O ×1 at 0.1870 0.6277 0.6170; neighbours 1 P at 1.50 Å, 1 Ti at 1.97 Å
O ×1 at 0.8016 0.3630 0.3809; neighbours 1 P at 1.54 Å, 1 Nb at 2.00 Å
O ×1 at 0.0611 0.8356 0.0954; neighbours 1 P at 1.54 Å, 1 Ti at 2.10 Å, 1 Cr at 2.13 Å
O ×1 at 0.7627 0.0332 0.5897; neighbours 1 P at 1.53 Å, 1 Ti at 2.11 Å, 1 Cr at 2.14 Å
O ×1 at 0.0140 0.5812 0.1912; neighbours 1 P at 1.54 Å, 1 Nb at 1.98 Å
O ×1 at 0.4133 0.6899 0.4462; neighbours 1 P at 1.54 Å, 1 Ti at 2.08 Å, 1 Cr at 2.11 Å
O ×1 at 0.0958 0.3369 0.2764; neighbours 1 P at 1.54 Å, 1 Nb at 2.03 Å, 1 Cr at 2.41 Å
O ×1 at 0.5657 0.8161 0.2229; neighbours 1 P at 1.52 Å, 1 Ti at 2.01 Å, 1 Cr at 2.38 Å
O ×1 at 0.3946 0.8220 0.9972; neighbours 1 P at 1.50 Å, 1 Ti at 1.96 Å
O ×1 at 0.6709 0.5962 0.4955; neighbours 1 P at 1.50 Å, 1 Ti at 1.95 Å
O ×1 at 0.7444 0.9594 0.0475; neighbours 1 P at 1.56 Å, 1 Nb at 2.11 Å, 1 Cr at 2.13 Å
O ×1 at 0.8959 0.8256 0.3244; neighbours 1 P at 1.50 Å, 1 Ti at 1.95 Å
O ×1 at 0.4936 0.4272 0.1135; neighbours 1 P at 1.50 Å, 1 Ti at 1.97 Å
Volume 447.6 Å³ per formula unit, formation energy -2203 kcal/mol

### PtC4S2Br2O2
Space group P1 (No. 1), 44 atoms in the conventional cell
Cell: a = 7.890 Å, b = 9.024 Å, c = 13.837 Å, α = 81.37 °, β = 83.13 °, γ = 75.58 °
Pt ×1 at 0.0691 0.1519 0.4919; neighbours 2 S at 2.24–2.37 Å, 2 Br at 2.41 Å
Pt ×1 at 0.9123 0.8020 0.4931; neighbours 2 S at 2.26–2.35 Å, 2 Br at 2.42 Å
Pt ×1 at 0.5044 0.3408 0.0223; neighbours 2 C at 1.94–1.98 Å, 1 Br at 2.53 Å
Pt ×1 at 0.4686 0.6927 0.9801; neighbours 3 C at 1.93–2.09 Å, 1 Br at 2.58 Å
C ×1 at 0.4525 0.3577 0.7106; neighbours 1 O at 1.13 Å
C ×1 at 0.5502 0.5419 0.3897; neighbours 1 O at 1.13 Å
C ×1 at 0.3268 0.0394 0.0761; neighbours 1 S at 1.77 Å, 2 Br at 1.84–1.88 Å
C ×1 at 0.6145 0.8057 0.8702; neighbours 1 C at 1.51 Å, 1 Br at 1.92 Å, 1 S at 1.92 Å, 1 Pt at 2.09 Å
C ×1 at 0.3321 0.2888 0.3325; neighbours 1 C at 1.23 Å, 1 S at 1.65 Å
C ×1 at 0.6903 0.7343 0.6996; neighbours 1 C at 1.32 Å, 1 S at 1.57 Å
C ×1 at 0.1792 0.2655 0.9465; neighbours 1 C at 1.29 Å, 1 S at 1.64 Å
C ×1 at 0.9087 0.7180 0.0016; neighbours 1 C at 1.31 Å, 1 S at 1.59 Å
C ×1 at 0.8257 0.6565 0.0794; neighbours 1 O at 1.15 Å, 1 C at 1.31 Å
C ×1 at 0.1589 0.3931 0.8886; neighbours 1 O at 1.18 Å, 1 C at 1.29 Å
C ×1 at 0.6875 0.6950 0.7953; neighbours 2 C at 1.32–1.51 Å, 1 S at 1.79 Å
C ×1 at 0.3292 0.3886 0.2615; neighbours 1 C at 1.23 Å, 1 S at 1.68 Å
C ×1 at 0.9424 0.3889 0.3335; neighbours 1 O at 1.15 Å, 1 S at 1.60 Å
C ×1 at 0.0721 0.5603 0.6237; neighbours 1 O at 1.15 Å, 1 S at 1.60 Å
C ×1 at 0.6156 0.4998 0.9450; neighbours 1 S at 1.66 Å, 2 Pt at 1.93–1.98 Å
C ×1 at 0.3914 0.5306 0.0775; neighbours 1 S at 1.66 Å, 2 Pt at 1.94–2.00 Å
S ×1 at 0.3429 0.1597 0.4315; neighbours 1 C at 1.65 Å, 1 Pt at 2.24 Å
S ×1 at 0.6627 0.7807 0.5877; neighbours 1 C at 1.57 Å, 1 Pt at 2.26 Å
S ×1 at 0.2558 0.2423 0.0544; neighbours 1 O at 1.46 Å, 2 C at 1.64–1.77 Å
S ×1 at 0.8247 0.8363 0.9133; neighbours 1 O at 1.44 Å, 2 C at 1.59–1.92 Å, 1 Br at 2.66 Å
S ×1 at 0.9356 0.2121 0.3420; neighbours 1 C at 1.60 Å, 1 Pt at 2.37 Å
S ×1 at 0.0962 0.7317 0.6222; neighbours 1 C at 1.60 Å, 1 Pt at 2.35 Å
S ×1 at 0.7460 0.4942 0.8413; neighbours 2 C at 1.66–1.79 Å
S ×1 at 0.3069 0.5597 0.1904; neighbours 2 C at 1.66–1.68 Å
Br ×1 at 0.7839 0.1569 0.5786; neighbours 1 Pt at 2.41 Å
Br ×1 at 0.1667 0.8083 0.3775; neighbours 1 Pt at 2.42 Å
Br ×1 at 0.7431 0.1166 0.9694; neighbours 1 Pt at 2.53 Å, 1 S at 2.66 Å
Br ×1 at 0.2085 0.9145 0.0266; neighbours 1 C at 1.88 Å, 1 Pt at 2.58 Å
Br ×1 at 0.2070 0.0551 0.6424; neighbours 1 Pt at 2.41 Å
Br ×1 at 0.7282 0.8895 0.3583; neighbours 1 Pt at 2.42 Å
Br ×1 at 0.4606 0.9563 0.1801; neighbours 1 C at 1.84 Å
Br ×1 at 0.5026 0.0044 0.8078; neighbours 1 C at 1.92 Å
O ×1 at 0.4719 0.4775 0.6845; neighbours 1 C at 1.13 Å
O ×1 at 0.5481 0.5318 0.4721; neighbours 1 C at 1.13 Å
O ×1 at 0.1257 0.2968 0.1338; neighbours 1 S at 1.46 Å
O ×1 at 0.9435 0.8765 0.8320; neighbours 1 S at 1.44 Å
O ×1 at 0.9454 0.5163 0.3267; neighbours 1 C at 1.15 Å
O ×1 at 0.0562 0.4364 0.6287; neighbours 1 C at 1.15 Å
O ×1 at 0.1326 0.5027 0.8291; neighbours 1 C at 1.18 Å
O ×1 at 0.7736 0.5924 0.1508; neighbours 1 C at 1.15 Å
Volume 235.0 Å³ per formula unit, formation energy 46 kcal/mol